## Sb–Cl compounds (computed, ±0.7 kcal/mol per atom of the compound)

- SbCl3: Cl per Sb 3.00, formation energy per Sb -93 kcal/mol, formation energy per Cl -31 kcal/mol
- SbCl5: Cl per Sb 5.00, formation energy per Sb -112 kcal/mol, formation energy per Cl -22 kcal/mol

SbCl3 + Cl2 → SbCl5: -19 ± 3 kcal/mol, or -9 per Cl